Formation energy in kcal/mol of AX2Zn, Fm-3m (calculated, ±1.2 kcal/mol per atom)

| A \ X | Ni | Pd | Pt |
| --- | --- | --- | --- |
| Sc | -40 | -77 | -86 |
| Mn | -22 | -52 |  |
| Cu |  | -43 | -37 |

XZn13, X = Na, K and Rb, space group Fm-3c (No. 226)

compound  a (Å)   volume per formula unit (Å³)  X–Zn distance (Å)  formation energy from the elements (kcal/mol)
NaZn13    12.212  227.7                         3.55               -14
KZn13     12.283  231.6                         3.57               -19
RbZn13    12.339  234.8                         3.59               -16

Zn3J, J = Si, Ge and Sn, space group I4/mmm (No. 139) (±0.05 eV per atom)

compound,a (Å),c (Å),volume per formula unit (Å³),J–Zn distance (Å),formation energy from the elements (eV per formula unit)
Zn3Si,3.907,7.908,60.4,2.76,0.81
Zn3Ge,3.970,8.044,63.4,2.81,0.51
Zn3Sn,4.149,8.341,71.8,2.93,0.44

MZn3, M = Cu, Ag and Au, space group P6_3/mmc (No. 194) (±1.2 kcal/mol per atom)

| compound | a (Å) | c (Å) | volume per formula unit (Å³) | M–Zn distance (Å) | energy of formation (kcal/mol) |
| --- | --- | --- | --- | --- | --- |
| CuZn3 | 5.406 | 4.265 | 54.0 | 2.63 | -8 |
| AgZn3 | 5.591 | 4.417 | 59.8 | 2.74 | -5 |
| AuZn3 | 5.546 | 4.450 | 59.3 | 2.74 | -17 |

XZn, X = Mg, Ca and Ba, space group Pm-3m (No. 221)

compound,a (Å),energy of formation (kcal/mol)
MgZn,3.288,-2
CaZn,3.677,-8
BaZn,4.054,-8

ZnJ, J = As, Sb and Bi, space group Pbca (No. 61)

compound: ZnAs, ZnSb, ZnBi
a (Å): 5.645, 6.157, 6.402
b (Å): 7.250, 7.700, 7.943
c (Å): 7.541, 8.079, 8.329
volume per formula unit (Å³): 38.6, 47.9, 52.9
shortest distance from J (Å): 2.43, 2.64, 2.73
formation energy from the elements (kcal/mol): -10, -4, 3

JZn, J = La, Ce, Pr, Sm, Eu, Ho and Er, space group Pm-3m (No. 221) (±0.05 eV per atom)

| compound | a (Å) | J–Zn distance (Å) | formation energy (eV per formula unit) |
| --- | --- | --- | --- |
| LaZn | 3.742 | 3.24 | −0.62 |
| CeZn | 3.685 | 3.19 | −0.62 |
| PrZn | 3.656 | 3.17 | −0.69 |
| SmZn | 3.602 | 3.12 | −0.72 |
| EuZn | 3.783 | 3.28 | −0.45 |
| HoZn | 3.520 | 3.05 | −0.76 |
| ErZn | 3.505 | 3.04 | −0.75 |

QZn13, Q = Ca, Sr and Ba, space group Fm-3c (No. 226) (±1.2 kcal/mol per atom)

compound  a (Å)   formation energy (kcal/mol)
CaZn13    12.165  -43
SrZn13    12.222  -54
BaZn13    12.307  -60